Crystal structures (calculated, machine-learned potential, ±3 kJ/mol per atom)

### LiVP2O8
Space group P2_1/c (No. 14), 48 atoms in the conventional cell
Cell: a = 4.760 Å, b = 16.500 Å, c = 8.056 Å, β = 119.11 °
Li ×4 at 0.6508 0.8860 0.4007; neighbours 4 O at 1.80–2.05 Å
V ×4 at 0.2879 0.8688 0.9647; neighbours 6 O at 1.76–2.06 Å
P ×4 at 0.6108 0.7112 0.2348; neighbours 4 O at 1.46–1.60 Å
P ×4 at 0.9740 0.5439 0.7096; neighbours 4 O at 1.46–1.60 Å
O ×4 at 0.6447 0.1878 0.1972; neighbours 1 P at 1.60 Å, 1 V at 1.76 Å
O ×4 at 0.9384 0.6975 0.4193; neighbours 1 P at 1.56 Å, 1 V at 1.87 Å
O ×4 at 0.5662 0.6612 0.0738; neighbours 1 P at 1.46 Å, 1 Li at 1.80 Å
O ×4 at 0.7534 0.4282 0.3233; neighbours 1 P at 1.52 Å, 1 Li at 2.02 Å, 1 V at 2.06 Å
O ×4 at 0.3507 0.0723 0.9633; neighbours 1 P at 1.57 Å, 1 V at 1.81 Å
O ×4 at 0.0030 0.0652 0.6077; neighbours 1 P at 1.46 Å, 1 Li at 1.87 Å
O ×4 at 0.5605 0.8020 0.1935; neighbours 1 P at 1.53 Å, 1 V at 1.99 Å, 1 Li at 2.05 Å
O ×4 at 0.9545 0.4473 0.6860; neighbours 1 P at 1.60 Å, 1 V at 1.77 Å
Volume 138.2 Å³ per formula unit, formation energy -2731 kJ/mol

---

### Li6V3P8O29
Space group P3 (No. 143), 92 atoms in the conventional cell
Cell: a = 9.594 Å, c = 13.703 Å
Li ×3 at 0.4332 0.4241 0.0546; neighbours 4 O at 1.87–2.12 Å
Li ×3 at 0.5700 0.5656 0.5667; neighbours 4 O at 1.91–2.13 Å
Li ×1 at 0.3333 0.6667 0.8806; neighbours 4 O at 1.82–2.16 Å
Li ×3 at 0.8963 0.6616 0.4443; neighbours 4 O at 1.92–2.23 Å
Li ×1 at 0.0000 0.0000 0.1089; neighbours 4 O at 1.79–2.23 Å
Li ×1 at 0.6667 0.3333 0.9894; neighbours 6 O at 2.26–2.31 Å
V ×3 at 0.1002 0.7617 0.2473; neighbours 6 O at 1.80–1.98 Å
V ×3 at 0.2293 0.9007 0.7550; neighbours 6 O at 1.81–1.99 Å
P ×3 at 0.4455 0.4224 0.8440; neighbours 4 O at 1.48–1.59 Å
P ×3 at 0.5815 0.5690 0.3449; neighbours 4 O at 1.48–1.58 Å
P ×1 at 0.3333 0.6667 0.1221; neighbours 4 O at 1.49–1.55 Å
P ×1 at 0.3333 0.6667 0.6316; neighbours 4 O at 1.48–1.56 Å
P ×3 at 0.8955 0.6492 0.6579; neighbours 4 O at 1.49–1.59 Å
P ×3 at 0.7522 0.6413 0.1584; neighbours 4 O at 1.47–1.60 Å
P ×1 at 0.0000 0.0000 0.3668; neighbours 4 O at 1.47–1.56 Å
P ×1 at 0.0000 0.0000 0.8714; neighbours 4 O at 1.47–1.55 Å
O ×3 at 0.4299 0.3372 0.5669; neighbours 1 P at 1.49 Å, 2 Li at 1.91 Å
O ×3 at 0.4175 0.4162 0.3403; neighbours 1 P at 1.52 Å, 1 V at 1.96 Å, 1 Li at 2.08 Å
O ×3 at 0.6545 0.5299 0.0804; neighbours 1 P at 1.47 Å, 2 Li at 1.87–2.31 Å
O ×3 at 0.5860 0.5924 0.8419; neighbours 1 P at 1.51 Å, 1 V at 1.90 Å
O ×3 at 0.2909 0.4341 0.8321; neighbours 1 P at 1.55 Å, 1 V at 1.91 Å, 1 Li at 2.16 Å
O ×3 at 0.3512 0.5251 0.1620; neighbours 1 P at 1.55 Å, 1 V at 1.95 Å, 1 Li at 2.12 Å
O ×3 at 0.1513 0.4354 0.3166; neighbours 1 P at 1.55 Å, 1 V at 1.80 Å
O ×3 at 0.4818 0.6619 0.6742; neighbours 1 P at 1.56 Å, 1 V at 1.93 Å, 1 Li at 2.13 Å
O ×1 at 0.3333 0.6667 0.0135; neighbours 1 P at 1.49 Å, 1 Li at 1.82 Å
O ×1 at 0.3333 0.6667 0.5237; neighbours 1 P at 1.48 Å
O ×3 at 0.8744 0.5373 0.7490; neighbours 2 P at 1.59 Å
O ×3 at 0.8886 0.5546 0.9327; neighbours 1 P at 1.48 Å, 2 Li at 1.91–2.26 Å
O ×3 at 0.9266 0.6727 0.1571; neighbours 1 P at 1.54 Å, 1 V at 1.90 Å, 1 Li at 2.00 Å
O ×3 at 0.6862 0.5538 0.2614; neighbours 2 P at 1.58–1.60 Å
O ×3 at 0.6670 0.5931 0.4386; neighbours 1 P at 1.48 Å, 2 Li at 1.94–1.96 Å
O ×3 at 0.7460 0.6656 0.6590; neighbours 1 P at 1.52 Å, 1 Li at 1.94 Å, 1 V at 1.99 Å
O ×3 at 0.0468 0.8104 0.6745; neighbours 1 P at 1.52 Å, 1 V at 1.88 Å
O ×3 at 0.9929 0.8447 0.3252; neighbours 1 P at 1.56 Å, 1 V at 1.91 Å, 1 Li at 2.23 Å
O ×3 at 0.1944 0.9574 0.1644; neighbours 1 P at 1.53 Å, 1 V at 1.98 Å, 1 Li at 2.23 Å
O ×3 at 0.8529 0.8491 0.8277; neighbours 1 P at 1.55 Å, 1 V at 1.81 Å
O ×1 at 0.0000 0.0000 0.9786; neighbours 1 P at 1.47 Å, 1 Li at 1.79 Å
O ×1 at 0.0000 0.0000 0.4742; neighbours 1 P at 1.47 Å
Volume 546.2 Å³ per formula unit, formation energy -11216 kJ/mol

---

### LiV4P3O12
Space group P2_1/c (No. 14), 80 atoms in the conventional cell
Cell: a = 6.322 Å, b = 9.659 Å, c = 17.433 Å, β = 110.01 °
Li ×4 at 0.2685 0.7078 0.0809; neighbours 3 O at 1.91–1.96 Å
V ×4 at 0.3947 0.4567 0.4081; neighbours 5 O at 2.02–2.11 Å
V ×4 at 0.3510 0.0052 0.3584; neighbours 6 O at 2.08–2.25 Å
V ×4 at 0.9574 0.2402 0.2043; neighbours 6 O at 2.11–2.27 Å
V ×4 at 0.5443 0.7569 0.7969; neighbours 6 O at 2.10–2.34 Å
P ×4 at 0.4652 0.7908 0.4627; neighbours 4 O at 1.52–1.56 Å
P ×4 at 0.1668 0.9462 0.1625; neighbours 4 O at 1.50–1.60 Å
P ×4 at 0.2157 0.5406 0.2185; neighbours 4 O at 1.52–1.57 Å
O ×4 at 0.4960 0.6347 0.4757; neighbours 1 P at 1.53 Å, 2 V at 2.06–2.10 Å
O ×4 at 0.2526 0.8779 0.2513; neighbours 1 P at 1.60 Å, 3 V at 2.14–2.20 Å
O ×4 at 0.3073 0.5958 0.3087; neighbours 1 P at 1.57 Å, 3 V at 2.11–2.13 Å
O ×4 at 0.4814 0.1459 0.4531; neighbours 1 P at 1.52 Å, 1 Li at 1.96 Å, 1 V at 2.08 Å
O ×4 at 0.2215 0.3833 0.2199; neighbours 1 P at 1.52 Å, 2 V at 2.10 Å
O ×4 at 0.8170 0.8954 0.8258; neighbours 1 P at 1.54 Å, 2 V at 2.10–2.13 Å
O ×4 at 0.2188 0.8310 0.4107; neighbours 1 P at 1.56 Å, 2 V at 2.12–2.21 Å
O ×4 at 0.3971 0.1528 0.5886; neighbours 1 P at 1.54 Å, 2 V at 2.15–2.17 Å
O ×4 at 0.6805 0.1054 0.8823; neighbours 1 P at 1.52 Å, 1 Li at 1.91 Å, 1 V at 2.09 Å
O ×4 at 0.9296 0.8992 0.1197; neighbours 1 P at 1.50 Å, 1 V at 2.02 Å
O ×4 at 0.9791 0.6014 0.1846; neighbours 1 P at 1.52 Å, 2 V at 2.17–2.27 Å
O ×4 at 0.6180 0.3953 0.8186; neighbours 1 P at 1.54 Å, 1 Li at 1.93 Å, 2 V at 2.25–2.34 Å
Volume 250.1 Å³ per formula unit, formation energy -4676 kJ/mol

---

### Li3V4P6O24
Space group P1 (No. 1), 37 atoms in the conventional cell
Cell: a = 8.329 Å, b = 8.457 Å, c = 8.469 Å, α = 119.59 °, β = 90.38 °, γ = 119.36 °
Li ×1 at 0.5523 0.3680 0.3213; neighbours 4 O at 1.95–2.08 Å
Li ×1 at 0.9998 0.4928 0.0064; neighbours 6 O at 2.11–2.41 Å
Li ×1 at 0.4400 0.6433 0.6681; neighbours 5 O at 1.98–2.44 Å
V ×1 at 0.9213 0.7869 0.6312; neighbours 6 O at 1.84–1.98 Å
V ×1 at 0.4224 0.7809 0.1324; neighbours 6 O at 1.81–1.96 Å
V ×1 at 0.5827 0.2206 0.8578; neighbours 6 O at 1.90–2.03 Å
V ×1 at 0.0782 0.2164 0.3610; neighbours 6 O at 1.82–1.95 Å
P ×1 at 0.7624 0.7165 0.2415; neighbours 4 O at 1.50–1.56 Å
P ×1 at 0.2514 0.7123 0.4581; neighbours 4 O at 1.51–1.55 Å
P ×1 at 0.7535 0.0015 0.9571; neighbours 4 O at 1.50–1.55 Å
P ×1 at 0.7468 0.2882 0.5284; neighbours 4 O at 1.51–1.54 Å
P ×1 at 0.2501 0.9996 0.0350; neighbours 4 O at 1.51–1.55 Å
P ×1 at 0.2412 0.2900 0.7536; neighbours 4 O at 1.50–1.55 Å
O ×1 at 0.7323 0.6694 0.3962; neighbours 1 P at 1.54 Å, 1 Li at 1.95 Å, 1 V at 1.97 Å
O ×1 at 0.9477 0.9419 0.3235; neighbours 1 P at 1.51 Å, 1 V at 1.86 Å
O ×1 at 0.0640 0.6984 0.4926; neighbours 1 P at 1.55 Å, 1 V at 1.84 Å
O ×1 at 0.4267 0.9082 0.6353; neighbours 1 P at 1.51 Å, 1 V at 1.98 Å, 1 Li at 2.44 Å
O ×1 at 0.7743 0.5443 0.0725; neighbours 1 P at 1.50 Å, 1 V at 2.03 Å, 1 Li at 2.15 Å
O ×1 at 0.7456 0.8343 0.7581; neighbours 1 P at 1.55 Å, 1 V at 1.91 Å, 1 Li at 2.10 Å
O ×1 at 0.2467 0.5144 0.4252; neighbours 1 P at 1.53 Å, 1 V at 1.95 Å, 1 Li at 2.01 Å
O ×1 at 0.0782 0.8880 0.8676; neighbours 1 P at 1.51 Å, 1 V at 1.90 Å
O ×1 at 0.4477 0.1515 0.0312; neighbours 1 P at 1.53 Å, 1 V at 2.00 Å, 1 Li at 2.03 Å
O ×1 at 0.2525 0.7056 0.2750; neighbours 1 P at 1.52 Å, 1 V at 1.94 Å, 1 Li at 2.24 Å
O ×1 at 0.2403 0.8161 0.0410; neighbours 1 P at 1.54 Å, 1 V at 1.91 Å, 1 Li at 2.32 Å
O ×1 at 0.4180 0.2950 0.8027; neighbours 1 P at 1.50 Å, 1 V at 1.90 Å
O ×1 at 0.5831 0.7161 0.1863; neighbours 1 P at 1.56 Å, 1 V at 1.81 Å
O ×1 at 0.7762 0.1927 0.9599; neighbours 1 P at 1.52 Å, 1 V at 1.99 Å, 1 Li at 2.11 Å
O ×1 at 0.7498 0.2956 0.7099; neighbours 1 P at 1.51 Å, 1 V at 1.96 Å, 1 Li at 2.41 Å
O ×1 at 0.5521 0.8536 0.9627; neighbours 1 P at 1.54 Å, 1 V at 1.96 Å, 1 Li at 2.05 Å
O ×1 at 0.9204 0.0938 0.1182; neighbours 1 P at 1.50 Å, 1 V at 1.88 Å
O ×1 at 0.7439 0.4774 0.5497; neighbours 1 P at 1.53 Å, 1 Li at 1.97 Å, 1 V at 1.98 Å
O ×1 at 0.2506 0.1593 0.2326; neighbours 1 P at 1.55 Å, 1 V at 1.91 Å, 1 Li at 2.08 Å
O ×1 at 0.2327 0.4683 0.9267; neighbours 1 P at 1.53 Å, 1 V at 1.96 Å, 1 Li at 2.13 Å
O ×1 at 0.5704 0.0804 0.3511; neighbours 1 P at 1.53 Å, 1 V at 1.91 Å
O ×1 at 0.9337 0.3070 0.4891; neighbours 1 P at 1.54 Å, 1 V at 1.82 Å
O ×1 at 0.0513 0.0689 0.6829; neighbours 1 P at 1.53 Å, 1 V at 1.87 Å
O ×1 at 0.2580 0.3392 0.5990; neighbours 1 P at 1.55 Å, 1 V at 1.94 Å, 1 Li at 1.98 Å
Volume 427.1 Å³ per formula unit, formation energy -9082 kJ/mol

---

### Li6V3P8O29
Space group P1 (No. 1), 92 atoms in the conventional cell
Cell: a = 9.575 Å, b = 9.586 Å, c = 13.751 Å, α = 88.24 °, β = 87.89 °, γ = 60.04 °
Li: neighbours 4 to 5 O at 1.83–2.46 Å
V: neighbours 6 O at 1.79–2.05 Å
P: neighbours 4 O at 1.47–1.61 Å
O: neighbours 1 to 2 P at 1.47–1.61 Å, 0 to 3 Li at 1.83–2.46 Å, 0 to 1 V at 1.79–2.05 Å
Volume 546.3 Å³ per formula unit, formation energy -11246 kJ/mol

---

### Li6V3P8O29
Space group P1 (No. 1), 92 atoms in the conventional cell
Cell: a = 9.570 Å, b = 9.583 Å, c = 13.754 Å, α = 88.94 °, β = 89.96 °, γ = 60.31 °
Li: neighbours 4 to 5 O at 1.83–2.36 Å
V: neighbours 6 O at 1.77–2.05 Å
P: neighbours 4 O at 1.47–1.62 Å
O: neighbours 1 to 2 P at 1.47–1.62 Å, 0 to 2 Li at 1.83–2.36 Å, 0 to 1 V at 1.77–2.05 Å
Volume 547.8 Å³ per formula unit, formation energy -11250 kJ/mol

---

### Li3V3P8O29
Space group P1 (No. 1), 86 atoms in the conventional cell
Cell: a = 9.486 Å, b = 9.516 Å, c = 13.980 Å, α = 85.53 °, β = 85.95 °, γ = 60.66 °
Li: neighbours 4 O at 1.85–2.21 Å
V: neighbours 6 O at 1.75–2.03 Å
P: neighbours 4 O at 1.45–1.60 Å
O: neighbours 1 to 2 P at 1.45–1.60 Å, 0 to 2 Li at 1.85–2.21 Å, 0 to 1 V at 1.75–2.03 Å
Volume 548.0 Å³ per formula unit, formation energy -9767 kJ/mol

---

### Li5V3P8O29
Space group P-1 (No. 2), 90 atoms in the conventional cell
Cell: a = 9.512 Å, b = 9.570 Å, c = 14.170 Å, α = 90.29 °, β = 91.91 °, γ = 119.68 °
Li ×2 at 0.0963 0.3277 0.4419; neighbours 4 O at 1.89–2.04 Å
Li ×2 at 0.6500 0.7539 0.4462; neighbours 4 O at 1.90–2.07 Å
Li ×2 at 0.6518 0.8570 0.9607; neighbours 3 O at 1.93–2.00 Å
Li ×2 at 0.0350 0.8434 0.9603; neighbours 4 O at 1.85–2.26 Å
Li ×2 at 0.7927 0.0821 0.5565; neighbours 4 O at 1.92–2.31 Å
V ×2 at 0.5785 0.0025 0.7356; neighbours 6 O at 1.83–1.96 Å
V ×2 at 0.9832 0.4243 0.2502; neighbours 6 O at 1.78–2.05 Å
V ×2 at 0.4436 0.4352 0.7620; neighbours 6 O at 1.79–1.97 Å
P ×2 at 0.2039 0.2845 0.1670; neighbours 4 O at 1.48–1.58 Å
P ×2 at 0.1077 0.3278 0.6567; neighbours 4 O at 1.49–1.60 Å
P ×2 at 0.6772 0.7588 0.6494; neighbours 4 O at 1.48–1.59 Å
P ×2 at 0.3629 0.6864 0.8587; neighbours 4 O at 1.48–1.60 Å
P ×2 at 0.3357 0.6627 0.3676; neighbours 4 O at 1.48–1.58 Å
P ×2 at 0.6715 0.9105 0.1607; neighbours 4 O at 1.48–1.60 Å
P ×2 at 0.7732 0.0790 0.3434; neighbours 4 O at 1.48–1.59 Å
P ×2 at 0.0726 0.7655 0.1692; neighbours 4 O at 1.46–1.58 Å
O ×2 at 0.2500 0.2572 0.4382; neighbours 1 P at 1.48 Å, 2 Li at 1.89 Å
O ×2 at 0.2722 0.3333 0.6623; neighbours 1 P at 1.54 Å, 1 V at 1.97 Å, 1 Li at 2.07 Å
O ×2 at 0.0111 0.2423 0.9207; neighbours 1 P at 1.46 Å, 1 Li at 1.85 Å
O ×2 at 0.0680 0.3250 0.1672; neighbours 1 P at 1.52 Å, 1 V at 1.94 Å, 1 Li at 2.26 Å
O ×2 at 0.3712 0.4366 0.1653; neighbours 1 P at 1.54 Å, 1 V at 1.84 Å
O ×2 at 0.3364 0.5175 0.8205; neighbours 1 P at 1.60 Å, 1 V at 1.79 Å
O ×2 at 0.5233 0.6083 0.6740; neighbours 1 P at 1.51 Å, 1 V at 1.93 Å
O ×2 at 0.8247 0.8299 0.9121; neighbours 1 P at 1.48 Å, 2 Li at 1.93–2.03 Å
O ×2 at 0.6469 0.7364 0.1617; neighbours 1 P at 1.56 Å, 1 V at 1.81 Å
O ×2 at 0.1726 0.5089 0.3477; neighbours 1 P at 1.54 Å, 1 Li at 2.04 Å, 1 V at 2.05 Å
O ×2 at 0.1254 0.4913 0.6768; neighbours 1 P at 1.51 Å, 1 V at 1.92 Å
O ×2 at 0.4566 0.6591 0.2947; neighbours 1 P at 1.58 Å, 1 V at 1.80 Å
O ×2 at 0.4125 0.7098 0.9601; neighbours 1 P at 1.48 Å, 1 Li at 2.00 Å
O ×2 at 0.4122 0.6759 0.4626; neighbours 1 P at 1.48 Å, 1 Li at 2.02 Å
O ×2 at 0.5040 0.8104 0.8019; neighbours 1 P at 1.54 Å, 1 V at 1.88 Å
O ×2 at 0.0804 0.6085 0.1885; neighbours 1 P at 1.57 Å, 1 V at 1.78 Å
O ×2 at 0.2057 0.6871 0.8300; neighbours 1 P at 1.54 Å, 1 V at 1.90 Å
O ×2 at 0.6621 0.9118 0.6454; neighbours 1 P at 1.54 Å, 1 V at 1.94 Å, 1 Li at 1.98 Å
O ×2 at 0.7893 0.9930 0.2514; neighbours 2 P at 1.59 Å
O ×2 at 0.7773 0.9929 0.4293; neighbours 1 P at 1.48 Å, 2 Li at 1.96–2.01 Å
O ×2 at 0.7552 0.9879 0.0735; neighbours 1 P at 1.48 Å, 2 Li at 1.92 Å
O ×2 at 0.5161 0.9096 0.1772; neighbours 1 P at 1.50 Å, 1 V at 1.96 Å
O ×2 at 0.3162 0.8098 0.3428; neighbours 1 P at 1.55 Å, 1 V at 1.94 Å, 1 Li at 2.31 Å
O ×2 at 0.7560 0.0909 0.8204; neighbours 1 P at 1.53 Å, 1 V at 1.86 Å
O ×2 at 0.3856 0.9179 0.6673; neighbours 1 P at 1.53 Å, 1 V at 1.83 Å
O ×2 at 0.0848 0.7493 0.6591; neighbours 1 P at 1.53 Å, 1 V at 1.96 Å, 1 Li at 2.03 Å
O ×2 at 0.0148 0.2152 0.7425; neighbours 2 P at 1.58–1.60 Å
O ×2 at 0.0145 0.2495 0.5670; neighbours 1 P at 1.49 Å, 2 Li at 1.92–1.96 Å
O ×2 at 0.1948 0.2031 0.2652; neighbours 2 P at 1.58 Å
Volume 559.9 Å³ per formula unit, formation energy -10755 kJ/mol